# Relaxed crystal structure (computed, from a machine-learned potential, ±0.7 kcal/mol per atom)

### Y2Ir2O7
Space group Fd-3m (No. 227), 88 atoms in the conventional cell, origin choice 2
Cell: a = 10.124 Å
Y ×16 at 0.5000 0.7500 0.2500; neighbours 8 O at 2.19–2.43 Å
Ir ×16 at 0.0000 0.2500 0.7500; neighbours 6 O at 2.00 Å
O ×48 at 0.8750 0.3750 0.0873; neighbours 2 Ir at 2.00 Å, 2 Y at 2.43 Å
O ×8 at 0.6250 0.6250 0.1250; neighbours 4 Y at 2.19 Å
Volume 129.7 Å³ per formula unit, formation energy −588 kcal/mol
Same arrangement of atoms: Ho2Ti2O7, V2Si2O7, Lu2Pt2O7, Lu2Zr2O7


# Relaxed crystal structures (±1.2 kcal/mol per atom)

### Tl3Ag3As2S6
Space group P2_1/c (No. 14), 56 atoms in the conventional cell
Cell: a = 11.021 Å, b = 11.678 Å, c = 11.869 Å, β = 120.60 °
Tl ×4 at 0.7033 0.9872 0.9806
Tl ×4 at 0.2856 0.1176 0.3873
Tl ×4 at 0.3386 0.7565 0.7701
Ag ×4 at 0.9677 0.6265 0.0470
Ag ×4 at 0.6100 0.3425 0.9309
Ag ×4 at 0.0333 0.3567 0.5718
As ×4 at 0.6605 0.9090 0.2590
As ×4 at 0.9963 0.1435 0.7444
S ×4 at 0.5112 0.8313 0.0583
S ×4 at 0.1249 0.5765 0.6636
S ×4 at 0.7457 0.7539 0.3886
S ×4 at 0.8614 0.4164 0.0355
S ×4 at 0.0776 0.8256 0.7877
S ×4 at 0.5006 0.9683 0.3112
Volume 328.7 Å³ per formula unit, formation energy -82 kcal/mol

---

### Rb2LiTaF6
Space group C2/m (No. 12), 20 atoms in the conventional cell
Cell: a = 8.339 Å, b = 8.253 Å, c = 5.778 Å, β = 133.26 °
Rb ×4 at 0.0000 0.7521 0.5000
Li ×2 at 0.0000 0.5000 0.0000
Ta ×2 at 0.0000 0.0000 0.0000
F ×4 at 0.0000 0.7511 0.0000
F ×4 at 0.2410 0.5000 0.4987
F ×4 at 0.2425 0.5000 0.9802
Volume 144.8 Å³ per formula unit, formation energy -681 kcal/mol

---

### Ni2B
Space group I4/mcm (No. 140), 12 atoms in the conventional cell
Cell: a = 4.949 Å, c = 4.242 Å
Ni ×8 at 0.6690 0.8310 0.5000
B ×4 at 0.0000 0.0000 0.2500
Volume 26.0 Å³ per formula unit, formation energy -19 kcal/mol
Same arrangement of atoms: Fe2B, Cr2B, Ta2B

---

### Mg3P2O8
Space group P-1 (No. 2), 52 atoms in the conventional cell
Cell: a = 8.480 Å, b = 9.848 Å, c = 9.952 Å, α = 119.29 °, β = 112.19 °, γ = 92.91 °
Mg ×2 at 0.9248 0.1732 0.5527
Mg ×2 at 0.3145 0.6092 0.6272
Mg ×2 at 0.4115 0.2117 0.8579
Mg ×2 at 0.0343 0.6034 0.8337
Mg ×2 at 0.4479 0.2533 0.5160
Mg ×2 at 0.9463 0.0871 0.9104
P ×2 at 0.6869 0.1491 0.7163
P ×2 at 0.8099 0.0618 0.1934
P ×2 at 0.2905 0.4092 0.7846
P ×2 at 0.3157 0.4134 0.2744
O ×2 at 0.8330 0.2638 0.9038
O ×2 at 0.8266 0.2135 0.3563
O ×2 at 0.9467 0.9800 0.2805
O ×2 at 0.9116 0.0822 0.1032
O ×2 at 0.2959 0.3800 0.6187
O ×2 at 0.5032 0.1693 0.6937
O ×2 at 0.7034 0.9803 0.6805
O ×2 at 0.8019 0.5264 0.6238
O ×2 at 0.0914 0.3915 0.7481
O ×2 at 0.8455 0.7182 0.9081
O ×2 at 0.7148 0.1839 0.5915
O ×2 at 0.3689 0.0599 0.9196
O ×2 at 0.4377 0.3212 0.3477
O ×2 at 0.8555 0.9223 0.3519
O ×2 at 0.6230 0.3896 0.0802
O ×2 at 0.2656 0.6804 0.8310
Volume 160.5 Å³ per formula unit, formation energy -733 kcal/mol